## Relaxed crystal structures (computed, from a machine-learned potential, ±5 kJ/mol per atom)

CeRe4Si2
Space group Cmmm (No. 65), 14 atoms in the conventional cell
Cell: a = 4.114 Å, b = 13.938 Å, c = 4.064 Å
Ce ×2 at 0.0000 0.5000 0.0000; neighbours 8 Si at 3.14 Å, 10 Re at 3.31–4.26 Å, 4 Ce at 4.06–4.11 Å
Re ×4 at 0.0000 0.3123 0.5000; neighbours 3 Si at 2.48–3.13 Å, 8 Re at 2.61–2.89 Å, 2 Ce at 3.31 Å
Re ×4 at 0.0000 0.1946 0.0000; neighbours 2 Si at 2.52 Å, 8 Re at 2.57–2.89 Å, 3 Ce at 3.40–4.26 Å
Si ×4 at 0.0000 0.0877 0.5000; neighbours 1 Si at 2.45 Å, 5 Re at 2.48–3.13 Å, 4 Ce at 3.14 Å
Volume 116.5 Å³ per formula unit, formation energy −311 kJ/mol

Ba2Cu3Pb2YO8
Space group P2/m (No. 10), 16 atoms in the conventional cell
Cell: a = 3.871 Å, b = 3.829 Å, c = 16.158 Å, β = 90.61 °
Ba ×2 at 0.5125 0.0000 0.7225; neighbours 9 O at 2.72–2.92 Å
Y ×1 at 0.5000 0.0000 0.5000; neighbours 8 O at 2.39 Å
Cu ×2 at 0.0049 0.5000 0.6000; neighbours 4 O at 1.92–1.95 Å
Cu ×1 at 0.5000 0.0000 0.0000; neighbours 2 O at 1.85 Å
Pb ×2 at 0.9961 0.5000 0.8896; neighbours 5 O at 2.16–3.08 Å
O ×2 at 0.0128 0.5000 0.7563; neighbours 1 Pb at 2.16 Å, 4 Ba at 2.77 Å
O ×2 at 0.6185 0.0000 0.8893; neighbours 1 Cu at 1.85 Å, 4 Pb at 2.41–3.08 Å, 1 Ba at 2.72 Å
O ×2 at 0.0040 0.0000 0.5877; neighbours 2 Cu at 1.92 Å, 2 Y at 2.40 Å, 2 Ba at 2.91 Å
O ×2 at 0.4956 0.5000 0.4117; neighbours 2 Cu at 1.94 Å, 2 Y at 2.39 Å, 2 Ba at 2.89 Å
Volume 239.5 Å³ per formula unit, formation energy −3011 kJ/mol

NaAlH4
Space group I4_1/a (No. 88), 24 atoms in the conventional cell, origin choice 2
Cell: a = 4.935 Å, c = 10.989 Å
Na ×4 at 0.5000 0.7500 0.1250; neighbours 8 H at 2.37 Å
Al ×4 at 0.0000 0.2500 0.1250; neighbours 4 H at 1.62 Å
H ×16 at 0.8600 0.5129 0.7942; neighbours 1 Al at 1.62 Å, 2 Na at 2.37 Å
Volume 66.9 Å³ per formula unit, formation energy −122 kJ/mol

* * *

## Relaxed crystal structures (±0.03 eV per atom)

Li4Co2MnO7
Space group C2 (No. 5), 56 atoms in the conventional cell
Cell: a = 4.843 Å, b = 19.792 Å, c = 4.944 Å, β = 108.57 °
Li ×2 at 0.5000 0.4274 0.0000; neighbours 6 O at 2.05–2.08 Å
Li ×2 at 0.0000 0.3541 0.0000; neighbours 6 O at 1.96–2.16 Å
Li ×2 at 0.5000 0.2756 0.0000; neighbours 6 O at 1.99–2.26 Å
Li ×2 at 0.0000 0.2101 0.0000; neighbours 6 O at 1.96–2.22 Å
Li ×2 at 0.5000 0.1494 0.0000; neighbours 6 O at 2.05–2.21 Å
Li ×2 at 0.0000 0.0787 0.0000; neighbours 6 O at 1.92–2.21 Å
Li ×2 at 0.5000 0.0029 0.0000; neighbours 6 O at 2.04–2.11 Å
Li ×2 at 0.5000 0.2109 0.5000; neighbours 6 O at 1.97–2.09 Å
Mn ×2 at 0.0000 0.0019 0.5000; neighbours 6 O at 1.88–1.93 Å
Mn ×2 at 0.5000 0.3535 0.5000; neighbours 6 O at 1.82–2.01 Å
Co ×2 at 0.0000 0.4287 0.5000; neighbours 6 O at 1.91 Å
Co ×2 at 0.0000 0.2847 0.5000; neighbours 6 O at 1.88–1.97 Å
Co ×2 at 0.0000 0.1445 0.5000; neighbours 6 O at 1.89–1.98 Å
Co ×2 at 0.5000 0.0728 0.5000; neighbours 6 O at 1.87–1.98 Å
O ×4 at 0.2434 0.4986 0.7206; neighbours 1 Mn at 1.90 Å, 2 Co at 1.92–1.98 Å, 3 Li at 2.08–2.21 Å
O ×4 at 0.7390 0.4304 0.7215; neighbours 1 Co at 1.92 Å, 2 Mn at 1.93–2.01 Å, 3 Li at 2.06–2.16 Å
O ×4 at 0.2417 0.3588 0.7197; neighbours 1 Mn at 1.90 Å, 2 Co at 1.91–1.97 Å, 3 Li at 2.05–2.26 Å
O ×4 at 0.7430 0.2917 0.7268; neighbours 1 Mn at 1.82 Å, 1 Co at 1.93 Å, 4 Li at 1.96–2.22 Å
O ×4 at 0.2180 0.2150 0.7272; neighbours 2 Co at 1.88 Å, 4 Li at 1.96–2.05 Å
O ×4 at 0.7450 0.1381 0.7258; neighbours 2 Co at 1.87–1.91 Å, 4 Li at 1.92–2.08 Å
O ×4 at 0.2388 0.0699 0.7206; neighbours 1 Mn at 1.88 Å, 2 Co at 1.92–1.98 Å, 3 Li at 2.04–2.21 Å
Volume 112.3 Å³ per formula unit, formation energy -26.76 eV per formula unit

Ag3Cl
Space group P6_3/mmc (No. 194), 8 atoms in the conventional cell
Cell: a = 6.079 Å, c = 4.663 Å
Ag ×6 at 0.3115 0.1558 0.7500; neighbours 4 Cl at 2.99–3.04 Å
Cl ×2 at 0.6667 0.3333 0.2500; neighbours 12 Ag at 2.99–3.04 Å
Volume 74.6 Å³ per formula unit, formation energy 0.05 eV per formula unit

DyTaO4
Space group P2/c (No. 13), 12 atoms in the conventional cell
Cell: a = 5.105 Å, b = 5.443 Å, c = 5.302 Å, β = 96.66 °
Dy ×2 at 0.0000 0.2343 0.7500; neighbours 8 O at 2.28–2.52 Å
Ta ×2 at 0.5000 0.3063 0.2500; neighbours 6 O at 1.87–2.20 Å
O ×4 at 0.7318 0.4372 0.0066; neighbours 2 Ta at 1.98–2.20 Å, 2 Dy at 2.32–2.52 Å
O ×4 at 0.2508 0.9163 0.6007; neighbours 1 Ta at 1.87 Å, 2 Dy at 2.28–2.34 Å
Volume 73.2 Å³ per formula unit, formation energy -21.42 eV per formula unit